## Relaxed crystal structures (computed, machine-learned potential, ±5 kJ/mol per atom)

### Pr3InC
Space group I4mm (No. 107), 10 atoms in the conventional cell
Cell: a = 5.119 Å, c = 9.862 Å
Pr ×4 at 0.5000 0.0000 0.5018; neighbours 2 C at 2.56 Å, 10 Pr at 3.50–4.93 Å, 4 In at 3.52–3.59 Å
Pr ×2 at 0.5000 0.5000 0.2591; neighbours 1 C at 2.27 Å, 8 Pr at 3.50–3.60 Å, 4 In at 3.62 Å
In ×2 at 0.5000 0.5000 0.7462; neighbours 1 C at 2.53 Å, 12 Pr at 3.52–3.62 Å
C ×2 at 0.5000 0.5000 0.4896; neighbours 5 Pr at 2.27–2.56 Å, 1 In at 2.53 Å
Volume 129.2 Å³ per formula unit, formation energy -131 kJ/mol

### Sm3InC
Space group I4mm (No. 107), 10 atoms in the conventional cell
Cell: a = 5.018 Å, c = 9.786 Å
Sm ×2 at 0.0000 0.0000 0.3402; neighbours 1 C at 2.25 Å, 8 Sm at 3.45–3.56 Å, 4 In at 3.55 Å
Sm ×4 at 0.5000 0.0000 0.5977; neighbours 2 C at 2.51 Å, 10 Sm at 3.45–4.89 Å, 4 In at 3.46–3.55 Å
In ×2 at 0.5000 0.5000 0.3541; neighbours 1 C at 2.50 Å, 12 Sm at 3.46–3.55 Å
C ×2 at 0.5000 0.5000 0.6098; neighbours 5 Sm at 2.25–2.51 Å, 1 In at 2.50 Å
Volume 123.2 Å³ per formula unit, formation energy -150 kJ/mol

### Ta2InC
Space group P6_3/mmc (No. 194), 8 atoms in the conventional cell
Cell: a = 3.145 Å, c = 14.290 Å
Ta ×4 at 0.6667 0.3333 0.5840; neighbours 3 C at 2.18 Å, 3 In at 2.99 Å, 9 Ta at 3.01–3.14 Å
In ×2 at 0.6667 0.3333 0.2500; neighbours 6 Ta at 2.99 Å, 6 In at 3.14 Å
C ×2 at 0.0000 0.0000 0.5000; neighbours 6 Ta at 2.18 Å
Volume 61.2 Å³ per formula unit, formation energy -205 kJ/mol